CdV2O10 polymorphs (calculated, machine-learned potential, ±7 meV/atom)

1) Cc, 198.8 Å³ per formula unit, energy above the lowest 0 meV/atom; a = 13.990 Å, b = 8.400 Å, c = 7.002 Å, β = 104.9 °
   V: 5 O at 1.65–1.99 Å
   Cd: 4 O at 2.15–2.18 Å
   O: 0 to 3 V at 1.65–1.99 Å, 0 to 1 Cd at 2.15–2.18 Å, 0 to 1 O at 1.21 Å
2) C2/c, 204.5 Å³ per formula unit, energy above the lowest 5 meV/atom; a = 14.108 Å, b = 9.106 Å, c = 6.819 Å, β = 111.0 °
   V: 5 O at 1.64–2.00 Å
   Cd: 4 O at 2.14–2.21 Å
   O: 0 to 3 V at 1.64–2.00 Å, 0 to 1 Cd at 2.14–2.21 Å, 0 to 1 O at 1.21 Å
3) Cc, 204.4 Å³ per formula unit, energy above the lowest 1 meV/atom; a = 13.816 Å, b = 8.756 Å, c = 7.012 Å, β = 105.5 °
   V: 5 O at 1.65–1.99 Å
   Cd: 4 O at 2.15–2.18 Å
   O: 0 to 3 V at 1.65–1.99 Å, 0 to 1 Cd at 2.15–2.18 Å, 0 to 1 O at 1.21 Å

* * *

CdV2O6 polymorphs

a) C2/m, 106.2 Å³ per formula unit, energy above the lowest 0 meV/atom
   V: 6 O at 1.68–2.43 Å
   Cd: 6 O at 2.21–2.30 Å
   O: 2 V at 1.68–2.43 Å, 1 Cd at 2.21 Å
   O: 1 V at 1.68 Å, 2 Cd at 2.30 Å
   O: 3 V at 1.86–2.08 Å
b) C2/m, 119.1 Å³ per formula unit, energy above the lowest 2 meV/atom
   V: 5 O at 1.63–1.98 Å
   Cd: 6 O at 2.23–2.31 Å
   O: 1 V at 1.63 Å, 1 Cd at 2.23 Å
   O: 3 V at 1.89–1.98 Å
   O: 1 V at 1.68 Å, 2 Cd at 2.31 Å
c) Pbcn, 98.5 Å³ per formula unit, energy above the lowest 15 meV/atom
   V: 6 O at 1.65–2.33 Å
   Cd: 6 O at 2.19–2.41 Å
   O: 3 V at 1.74–2.33 Å
   O: 1 V at 1.65 Å, 2 Cd at 2.28–2.41 Å
   O: 2 V at 1.77–2.05 Å, 1 Cd at 2.19 Å

* * *

CdVO3 polymorphs (±3 kJ/mol)

1) Pm-3m, 53.0 Å³ per formula unit, relative energy 87.4 kJ/mol; a = 3.756 Å
   V (0.500, 0.500, 0.500): 6 O at 1.88 Å
   Cd (0.000, 0.000, 0.000): no near neighbours
   O (0.500, 0.500, 0.000): 2 V at 1.88 Å
2) Pnma, 52.5 Å³ per formula unit, relative energy 18.9 kJ/mol; a = 5.275 Å, b = 7.602 Å, c = 5.241 Å
   V (0.500, 0.000, 0.500): 6 O at 1.85–2.00 Å
   Cd (0.463, 0.250, 0.006): 6 O at 2.21–2.57 Å
   O (0.785, 0.953, 0.693): 2 V at 1.85–2.00 Å, 2 Cd at 2.26–2.57 Å
   O (0.969, 0.750, 0.090): 2 V at 1.97 Å, 2 Cd at 2.21–2.33 Å
3) Pnma, 66.2 Å³ per formula unit, relative energy 0.0 kJ/mol; a = 14.292 Å, b = 3.571 Å, c = 5.192 Å
   V (0.919, 0.250, 0.083): 5 O at 1.66–1.97 Å
   Cd (0.681, 0.250, 0.137): 6 O at 2.18–2.43 Å
   O (0.694, 0.750, 0.394): 1 V at 1.90 Å, 3 Cd at 2.18–2.24 Å
   O (0.891, 0.250, 0.394): 1 V at 1.66 Å, 2 Cd at 2.42 Å
   O (0.057, 0.250, 0.046): 3 V at 1.94–1.97 Å, 1 Cd at 2.43 Å

* * *

Ce2Co17 polymorphs (±12 kJ/mol)

1) P6_3/mmc, 242.4 Å³ per formula unit, relative energy 4.0 kJ/mol
   Ce: 20 Co at 2.88–3.14 Å, 3 Ce at 4.80 Å
   Ce: 18 Co at 2.96–3.25 Å, 5 Ce at 4.04–4.80 Å
   Co: 9 Co at 2.41–2.61 Å, 3 Ce at 3.03–3.25 Å
   Co: 13 Co at 2.33–2.66 Å, 1 Ce at 2.88 Å
   Co: 10 Co at 2.39–2.55 Å, 2 Ce at 3.14 Å
   Co: 10 Co at 2.33–2.66 Å, 2 Ce at 2.96–3.01 Å

2) R-3m, 242.5 Å³ per formula unit, relative energy 0.0 kJ/mol
   Ce: 19 Co at 2.98–3.23 Å, 4 Ce at 3.78–4.81 Å
   Co: 10 Co at 2.37–2.55 Å, 2 Ce at 3.23 Å
   Co: 10 Co at 2.37–2.66 Å, 2 Ce at 2.99 Å
   Co: 9 Co at 2.39–2.58 Å, 3 Ce at 2.98–3.18 Å
   Co: 13 Co at 2.34–2.66 Å, 1 Ce at 3.01 Å

* * *

Ce2H16S3O20 polymorphs (±30 kJ/mol)

A) P1, 444.7 Å³ per formula unit, energy above the lowest 1322.8 kJ/mol; a = 6.732 Å, b = 6.734 Å, c = 21.143 Å, α = 93.0 °, β = 99.1 °, γ = 109.0 °
   Ce: 9 O at 2.00–2.69 Å
   H: 0 to 1 O at 0.96–1.01 Å
   S: 2 to 4 O at 1.44–1.49 Å
   O: 0 to 1 S at 1.44–1.49 Å, 0 to 1 Ce at 2.00–2.69 Å, 0 to 2 H at 0.96–1.01 Å, 0 to 1 O at 1.46 Å

B) P-1, 442.9 Å³ per formula unit, energy above the lowest 1322.1 kJ/mol; a = 6.662 Å, b = 6.810 Å, c = 20.768 Å, α = 89.0 °, β = 84.7 °, γ = 70.8 °
   Ce: 9 O at 2.00–2.70 Å
   H: 0 to 1 O at 0.96–1.01 Å
   S: 2 to 4 O at 1.44–1.50 Å
   O: 0 to 1 S at 1.44–1.50 Å, 0 to 1 Ce at 2.00–2.70 Å, 0 to 2 H at 0.96–1.01 Å, 0 to 1 O at 1.46 Å

C) Pc, 399.7 Å³ per formula unit, energy above the lowest 0.0 kJ/mol; a = 6.812 Å, b = 17.179 Å, c = 9.401 Å, β = 133.4 °
   Ce: 9 O at 2.41–2.74 Å
   H: 1 O at 0.97 Å
   S: 4 O at 1.46–1.49 Å
   O: 0 to 2 H at 0.97 Å, 0 to 1 Ce at 2.41–2.74 Å, 0 to 1 S at 1.46–1.49 Å

* * *

Ce2O3 polymorphs (±7 meV/atom)

A) P-3m1, 77.4 Å³ per formula unit, relative energy 0 meV/atom; a = 3.860 Å, c = 6.000 Å
   Ce (0.667, 0.333, 0.755): 7 O at 2.32–2.67 Å
   O (0.667, 0.333, 0.353): 4 Ce at 2.32–2.41 Å
   O (0.000, 0.000, 0.000): 6 Ce at 2.67 Å
B) Ia-3, 86.9 Å³ per formula unit, relative energy 1 meV/atom; a = 11.160 Å
   Ce (0.250, 0.250, 0.250): 6 O at 2.40 Å
   Ce (0.000, 0.250, 0.972): 6 O at 2.36–2.46 Å
   O (0.649, 0.879, 0.889): 4 Ce at 2.36–2.46 Å
C) C2/m, 79.2 Å³ per formula unit, relative energy 7 meV/atom; a = 14.352 Å, b = 3.723 Å, c = 9.018 Å, β = 99.7 °
   Ce (0.865, 0.500, 0.009): 7 O at 2.35–2.77 Å
   Ce (0.811, 0.500, 0.361): 7 O at 2.34–2.79 Å
   Ce (0.534, 0.500, 0.312): 7 O at 2.30–3.11 Å
   O (0.800, 0.000, 0.870): 5 Ce at 2.35–3.11 Å
   O (0.630, 0.500, 0.789): 5 Ce at 2.37–2.60 Å
   O (0.525, 0.000, 0.156): 4 Ce at 2.32–2.45 Å
   O (0.675, 0.500, 0.475): 4 Ce at 2.30–2.36 Å
   O (0.500, 0.000, 0.500): 6 Ce at 2.62–2.79 Å
D) P6/mmm, 107.7 Å³ per formula unit, relative energy 276 meV/atom; a = 6.217 Å, c = 3.218 Å
   Ce (0.333, 0.667, 0.500): 6 O at 2.41 Å
   O (0.500, 0.500, 0.000): 4 Ce at 2.41 Å